CoLa4O8 polymorphs (calculated, machine-learned potential, ±7 meV/atom)

a) I4_1/amd, 176.5 Å³ per formula unit, relative energy 2 meV/atom; a = 5.258 Å, c = 25.538 Å; origin choice 2
   La (0.500, 0.250, 0.941): 9 O at 2.51–2.72 Å
   La (0.000, 0.750, 0.307): 9 O at 2.29–2.71 Å
   Co (0.500, 0.250, 0.125): 6 O at 1.81–2.05 Å
   O (0.256, 0.006, 0.125): 1 Co at 1.81 Å, 4 La at 2.51–2.54 Å
   O (0.000, 0.750, 0.218): 5 La at 2.29–2.72 Å
   O (0.500, 0.250, 0.045): 1 Co at 2.05 Å, 5 La at 2.65 Å
b) Cmmm, 176.4 Å³ per formula unit, relative energy 0 meV/atom; a = 5.250 Å, b = 12.734 Å, c = 5.277 Å
   La (0.500, 0.866, 0.000): 9 O at 2.50–2.72 Å
   La (0.500, 0.634, 0.500): 9 O at 2.28–2.71 Å
   Co (0.000, 0.000, 0.000): 6 O at 1.82–2.04 Å
   O (0.248, 0.000, 0.240): 1 Co at 1.82 Å, 4 La at 2.50–2.55 Å
   O (0.500, 0.660, 0.000): 1 Co at 2.04 Å, 5 La at 2.62–2.66 Å
   O (0.000, 0.687, 0.500): 5 La at 2.28–2.72 Å

Crystal structures (±5 kJ/mol per atom)

### LaCo2
Space group Fd-3m (No. 227), 24 atoms in the conventional cell, origin choice 2
Cell: a = 7.368 Å
La ×8 at 0.6250 0.6250 0.6250; neighbours 12 Co at 3.05 Å, 4 La at 3.19 Å
Co ×16 at 0.2500 0.7500 0.5000; neighbours 6 Co at 2.61 Å, 6 La at 3.05 Å
Volume 50.0 Å³ per formula unit, formation energy -3 kJ/mol

### La4Co
Space group Fd-3m (No. 227), 40 atoms in the conventional cell, origin choice 2
Cell: a = 11.106 Å
La ×32 at 0.2595 0.2595 0.7595; neighbours 1 Co at 2.59 Å, 12 La at 3.63–4.22 Å
Co ×8 at 0.3750 0.3750 0.3750; neighbours 4 La at 2.59 Å
Volume 171.2 Å³ per formula unit, formation energy 148 kJ/mol

MgCoLa4O8 polymorphs (±2 kcal/mol)

A) Cmmm, 184.7 Å³ per formula unit, relative energy 0.0 kcal/mol; a = 5.386 Å, b = 12.729 Å, c = 5.387 Å
   La (0.500, 0.363, 0.500): 9 O at 2.33–2.75 Å
   La (0.500, 0.137, 0.000): 9 O at 2.39–2.75 Å
   Mg (0.500, 0.500, 0.000): 6 O at 1.92–2.22 Å
   Co (0.000, 0.500, 0.500): 6 O at 1.89–2.30 Å
   O (0.753, 0.500, 0.251): 1 Co at 1.89 Å, 1 Mg at 1.92 Å, 4 La at 2.58 Å
   O (0.500, 0.181, 0.500): 1 Co at 2.30 Å, 5 La at 2.33–2.75 Å
   O (0.000, 0.175, 0.000): 1 Mg at 2.22 Å, 5 La at 2.39–2.74 Å
B) C2/m, 208.6 Å³ per formula unit, relative energy 60.4 kcal/mol; a = 17.370 Å, b = 5.269 Å, c = 4.616 Å, β = 99.1 °
   La (0.419, 0.000, 0.725): 9 O at 2.41–2.85 Å
   La (0.169, 0.000, 0.889): 7 O at 2.32–2.75 Å
   Mg (0.000, 0.000, 0.500): 6 O at 1.99–2.23 Å
   Co (0.500, 0.500, 0.000): 6 O at 1.91–2.36 Å
   O (0.045, 0.258, 0.791): 1 Co at 1.91 Å, 1 Mg at 1.99 Å, 4 La at 2.51–2.85 Å
   O (0.116, 0.000, 0.346): 1 Mg at 2.23 Å, 1 Co at 2.36 Å, 4 La at 2.44–2.71 Å
   O (0.195, 0.500, 0.043): 4 La at 2.32–2.75 Å